Crystal structures (computed, from a machine-learned potential, ±5 kJ/mol per atom)

KCaI3
Space group Cmcm (No. 63), 20 atoms in the conventional cell
Cell: a = 4.525 Å, b = 14.996 Å, c = 11.505 Å
K ×4 at 0.0000 0.2491 0.2500
Ca ×4 at 0.0000 0.5000 0.0000
I ×8 at 0.5000 0.3624 0.0574
I ×4 at 0.5000 0.0742 0.2500
Volume 195.2 Å³ per formula unit, formation energy -869 kJ/mol

Li2Ni2S3O12
Space group Pbcn (No. 60), 76 atoms in the conventional cell
Cell: a = 12.023 Å, b = 8.482 Å, c = 8.619 Å
Li ×8 at 0.6814 0.2146 0.2766
Ni ×8 at 0.6120 0.2526 0.9598
S ×4 at 0.5000 0.4539 0.2500
S ×8 at 0.6483 0.1038 0.6044
O ×8 at 0.5343 0.1438 0.5691
O ×8 at 0.5634 0.5462 0.3604
O ×8 at 0.5797 0.3493 0.1688
O ×8 at 0.6623 0.0689 0.1078
O ×8 at 0.6823 0.1664 0.7570
O ×8 at 0.7220 0.8300 0.9836
Volume 219.7 Å³ per formula unit, formation energy -3204 kJ/mol

Cd2Nb2O7
Space group Fd-3m (No. 227), 88 atoms in the conventional cell, origin choice 2
Cell: a = 10.334 Å
Nb ×16 at 0.2500 0.2500 0.0000
Cd ×16 at 0.2500 0.7500 0.0000
O ×8 at 0.6250 0.1250 0.1250
O ×48 at 0.1250 0.9314 0.1250
Volume 137.9 Å³ per formula unit, formation energy -2485 kJ/mol
Same arrangement of atoms: Y2Ge2O7, Bi2Zr2O7, In2Ge2O7, Y2Pt2Se7

AlP
Space group P6_3mc (No. 186), 4 atoms in the conventional cell
Cell: a = 3.850 Å, c = 6.324 Å
Al ×2 at 0.3333 0.6667 0.0001
P ×2 at 0.3333 0.6667 0.3749
Volume 40.6 Å³ per formula unit, formation energy -147 kJ/mol
Same arrangement of atoms: ZnS, TlC, CoO, MnSe